Relaxed crystal structures (computed, ±0.7 kcal/mol per atom)

SrLaCl5
Space group C2/c (No. 15), 28 atoms in the conventional cell
Cell: a = 5.439 Å, b = 19.160 Å, c = 6.870 Å, β = 93.81 °
Sr ×4 at 0.0000 0.6779 0.7500; neighbours 10 Cl at 3.00–3.54 Å
La ×4 at 0.0000 0.9205 0.7500; neighbours 8 Cl at 2.86–2.90 Å
Cl ×8 at 0.7505 0.5400 0.6119; neighbours 2 La at 2.86 Å, 1 Sr at 3.09 Å
Cl ×8 at 0.0019 0.8036 0.4895; neighbours 1 La at 2.87 Å, 3 Sr at 3.00–3.28 Å
Cl ×4 at 0.0000 0.6322 0.2500; neighbours 2 La at 2.90 Å, 2 Sr at 3.54 Å
Volume 178.6 Å³ per formula unit, formation energy -450 kcal/mol

---

Sr3La2Cl12
Space group Fddd (No. 70), 136 atoms in the conventional cell, origin choice 2
Cell: a = 9.763 Å, b = 13.858 Å, c = 29.107 Å
Sr ×16 at 0.1250 0.1250 0.4602; neighbours 8 Cl at 2.98–3.10 Å
Sr ×8 at 0.3750 0.8750 0.3750; neighbours 8 Cl at 2.93–3.00 Å
La ×16 at 0.1250 0.1250 0.2968; neighbours 8 Cl at 2.83–3.01 Å
Cl ×32 at 0.1111 0.2449 0.3755; neighbours 1 La at 2.83 Å, 2 Sr at 2.93–2.98 Å
Cl ×32 at 0.8665 0.2546 0.4607; neighbours 2 La at 2.97–3.01 Å, 2 Sr at 3.00–3.10 Å
Cl ×32 at 0.3668 0.2392 0.2895; neighbours 1 La at 2.85 Å, 2 Sr at 2.98 Å
Volume 492.2 Å³ per formula unit, formation energy -1089 kcal/mol

---

Sr3LaCl9
Space group Pc (No. 7), 52 atoms in the conventional cell
Cell: a = 7.244 Å, b = 6.777 Å, c = 28.379 Å, β = 91.75 °
Sr ×2 at 0.6757 0.9711 0.0683; neighbours 7 Cl at 2.88–3.03 Å
Sr ×2 at 0.7070 0.9927 0.3078; neighbours 8 Cl at 2.86–3.13 Å
Sr ×2 at 0.3112 0.9826 0.4325; neighbours 7 Cl at 2.88–3.06 Å
Sr ×2 at 0.2815 0.9854 0.1921; neighbours 8 Cl at 2.89–3.14 Å
Sr ×2 at 0.2134 0.5166 0.3079; neighbours 8 Cl at 2.87–3.13 Å
Sr ×2 at 0.1829 0.5190 0.0689; neighbours 7 Cl at 2.86–3.06 Å
La ×2 at 0.7887 0.5161 0.1930; neighbours 8 Cl at 2.80–3.01 Å
La ×2 at 0.8126 0.5322 0.4329; neighbours 7 Cl at 2.81–2.95 Å
Cl ×2 at 0.9814 0.8006 0.1314; neighbours 1 La at 2.98 Å, 3 Sr at 3.01–3.03 Å
Cl ×2 at 0.9912 0.8120 0.2496; neighbours 1 La at 2.93 Å, 3 Sr at 2.94–3.03 Å
Cl ×2 at 0.9982 0.8076 0.3712; neighbours 1 La at 2.92 Å, 3 Sr at 3.01–3.12 Å
Cl ×2 at 0.9047 0.7280 0.0081; neighbours 1 La at 2.83 Å, 2 Sr at 2.93–2.97 Å
Cl ×2 at 0.8478 0.3320 0.1039; neighbours 1 La at 2.86 Å, 2 Sr at 2.91–2.94 Å
Cl ×2 at 0.8364 0.3893 0.2942; neighbours 2 Sr at 2.88 Å, 1 La at 3.01 Å
Cl ×2 at 0.6561 0.1294 0.2028; neighbours 1 La at 2.81 Å, 2 Sr at 2.89–3.13 Å
Cl ×2 at 0.6436 0.1829 0.3993; neighbours 1 La at 2.82 Å, 2 Sr at 2.94 Å
Cl ×2 at 0.5825 0.7542 0.4908; neighbours 1 La at 2.81 Å, 2 Sr at 2.94–2.97 Å
Cl ×2 at 0.4950 0.6831 0.1323; neighbours 1 La at 2.92 Å, 3 Sr at 3.00–3.10 Å
Cl ×2 at 0.5028 0.6894 0.2495; neighbours 1 La at 2.91 Å, 3 Sr at 2.95–3.01 Å
Cl ×2 at 0.5127 0.6934 0.3714; neighbours 1 La at 2.95 Å, 3 Sr at 3.02–3.08 Å
Cl ×2 at 0.4090 0.7538 0.0090; neighbours 3 Sr at 2.88–2.92 Å
Cl ×2 at 0.3443 0.1560 0.1005; neighbours 3 Sr at 2.86–2.89 Å
Cl ×2 at 0.3298 0.1142 0.2980; neighbours 3 Sr at 2.86–3.14 Å
Cl ×2 at 0.1566 0.3894 0.2023; neighbours 1 La at 2.80 Å, 2 Sr at 2.90–3.13 Å
Cl ×2 at 0.1314 0.3402 0.3994; neighbours 1 La at 2.84 Å, 2 Sr at 2.89–2.94 Å
Cl ×2 at 0.0727 0.7468 0.4907; neighbours 1 La at 2.86 Å, 2 Sr at 2.91–2.95 Å
Volume 348.1 Å³ per formula unit, formation energy -854 kcal/mol

---

SrLaCl5
Space group Pnma (No. 62), 56 atoms in the conventional cell
Cell: a = 10.671 Å, b = 10.277 Å, c = 12.806 Å
Sr ×4 at 0.2026 0.7500 0.0475; neighbours 9 Cl at 2.95–3.30 Å
Sr ×4 at 0.2717 0.7500 0.4318; neighbours 9 Cl at 2.90–3.70 Å
La ×8 at 0.5086 0.5358 0.8031; neighbours 9 Cl at 2.82–3.06 Å
Cl ×8 at 0.9873 0.5849 0.1054; neighbours 1 La at 2.82 Å, 2 Sr at 2.90–2.95 Å
Cl ×8 at 0.1551 0.4980 0.4963; neighbours 2 Sr at 2.99–3.04 Å, 2 La at 3.03–3.05 Å
Cl ×8 at 0.2401 0.5708 0.2432; neighbours 2 La at 2.96 Å, 2 Sr at 3.06–3.14 Å
Cl ×4 at 0.0148 0.7500 0.8627; neighbours 2 La at 3.06 Å, 2 Sr at 3.10–3.70 Å
Cl ×4 at 0.9933 0.7500 0.3641; neighbours 2 La at 3.04 Å, 2 Sr at 3.09–3.30 Å
Cl ×4 at 0.3481 0.7500 0.8484; neighbours 2 La at 2.85 Å, 1 Sr at 2.99 Å
Cl ×4 at 0.1688 0.7500 0.6437; neighbours 2 La at 2.87 Å, 1 Sr at 2.93 Å
Volume 175.6 Å³ per formula unit, formation energy -452 kcal/mol

---

SrLaCl5
Space group P2_1/c (No. 14), 56 atoms in the conventional cell
Cell: a = 12.469 Å, b = 8.928 Å, c = 17.512 Å, β = 129.40 °
Sr ×4 at 0.5466 0.7571 0.7081; neighbours 8 Cl at 2.95–3.12 Å
Sr ×4 at 0.2792 0.7720 0.7922; neighbours 9 Cl at 2.93–3.69 Å
La ×4 at 0.2699 0.2338 0.4697; neighbours 7 Cl at 2.74–3.00 Å
La ×4 at 0.9700 0.3098 0.5951; neighbours 8 Cl at 2.80–3.16 Å
Cl ×4 at 0.0949 0.3698 0.5014; neighbours 3 La at 2.84–3.16 Å
Cl ×4 at 0.2492 0.7321 0.6132; neighbours 1 La at 2.87 Å, 2 Sr at 2.93–2.96 Å
Cl ×4 at 0.5037 0.7732 0.5221; neighbours 1 La at 2.74 Å, 2 Sr at 2.95–3.15 Å
Cl ×4 at 0.4692 0.4309 0.6447; neighbours 3 Sr at 2.95–3.12 Å, 1 La at 3.00 Å
Cl ×4 at 0.8118 0.0651 0.5734; neighbours 2 La at 2.78–2.80 Å, 1 Sr at 3.69 Å
Cl ×4 at 0.7653 0.4628 0.5928; neighbours 2 La at 2.85–2.87 Å, 1 Sr at 2.95 Å
Cl ×4 at 0.4563 0.0758 0.6500; neighbours 1 La at 2.84 Å, 3 Sr at 2.98–3.28 Å
Cl ×4 at 0.2217 0.4516 0.7497; neighbours 1 La at 2.83 Å, 2 Sr at 2.93–3.03 Å
Cl ×4 at 0.1827 0.0854 0.6828; neighbours 1 La at 2.87 Å, 2 Sr at 3.03–3.17 Å
Cl ×4 at 0.9914 0.7569 0.7208; neighbours 2 La at 2.82–2.98 Å, 1 Sr at 2.96 Å
Volume 188.3 Å³ per formula unit, formation energy -447 kcal/mol

---

LaTeCl
Space group P4/nmm (No. 129), 6 atoms in the conventional cell, origin choice 2
Cell: a = 4.498 Å, c = 8.233 Å
La ×2 at 0.2500 0.2500 0.7589; neighbours 4 Cl at 3.00 Å, 5 Te at 3.27–3.33 Å
Te ×2 at 0.2500 0.2500 0.3622; neighbours 5 La at 3.27–3.33 Å
Cl ×2 at 0.2500 0.7500 0.0000; neighbours 4 La at 3.00 Å
Volume 83.3 Å³ per formula unit, formation energy -159 kcal/mol
Same arrangement of atoms: NdTeCl

---

LaTeCl
Space group Pnma (No. 62), 12 atoms in the conventional cell
Cell: a = 7.910 Å, b = 4.491 Å, c = 9.343 Å
La ×4 at 0.7383 0.7500 0.6319; neighbours 4 Cl at 2.99–3.05 Å, 5 Te at 3.29–3.32 Å
Te ×4 at 0.9608 0.7500 0.3320; neighbours 5 La at 3.29–3.32 Å
Cl ×4 at 0.3655 0.7500 0.5599; neighbours 4 La at 2.99–3.05 Å
Volume 83.0 Å³ per formula unit, formation energy -159 kcal/mol

---

LiCl
Space group P6_3mc (No. 186), 4 atoms in the conventional cell
Cell: a = 3.856 Å, c = 6.189 Å
Li ×2 at 0.6667 0.3333 0.8776; neighbours 4 Cl at 2.35 Å
Cl ×2 at 0.6667 0.3333 0.4974; neighbours 4 Li at 2.35 Å
Volume 39.9 Å³ per formula unit, formation energy -98 kcal/mol
Same arrangement of atoms: CuCl, PbC, AlP, ZnTe